## Relaxed crystal structures (computed, ±0.05 eV per atom)

### Li3CrV3O8
Space group P1 (No. 1), 30 atoms in the conventional cell
Cell: a = 5.113 Å, b = 5.810 Å, c = 10.440 Å, α = 106.09 °, β = 94.92 °, γ = 106.76 °
Li ×1 at 0.9989 0.8737 0.2534; neighbours 6 O at 2.08–2.23 Å
Li ×1 at 0.0006 0.6331 0.7452; neighbours 6 O at 2.04–2.20 Å
Li ×1 at 0.9966 0.4967 0.9995; neighbours 6 O at 2.09–2.17 Å
Li ×1 at 0.9973 0.3726 0.2462; neighbours 6 O at 2.08–2.22 Å
Li ×1 at 0.0035 0.2317 0.5011; neighbours 6 O at 2.06–2.27 Å
Li ×1 at 0.9959 0.1125 0.7506; neighbours 6 O at 2.06–2.20 Å
V ×1 at 0.4995 0.9395 0.1250; neighbours 6 O at 1.96–2.04 Å, 1 V at 2.87 Å
V ×1 at 0.5033 0.8167 0.3762; neighbours 6 O at 1.97–2.05 Å, 1 V at 2.84 Å
V ×1 at 0.4858 0.6839 0.6180; neighbours 6 O at 1.84–2.00 Å, 2 V at 2.82–2.84 Å
V ×1 at 0.5084 0.5646 0.8751; neighbours 6 O at 1.96–2.05 Å
V ×1 at 0.4850 0.4282 0.1209; neighbours 6 O at 1.90–2.01 Å, 1 V at 2.87 Å
V ×1 at 0.5284 0.3283 0.3816; neighbours 6 O at 1.94–2.04 Å, 1 V at 2.82 Å
Cr ×1 at 0.4902 0.1846 0.6249; neighbours 6 O at 1.96–2.01 Å
Cr ×1 at 0.5030 0.0613 0.8756; neighbours 6 O at 1.96–2.00 Å
O ×1 at 0.2790 0.9134 0.6930; neighbours 2 Cr at 1.96–1.98 Å, 1 V at 1.97 Å, 2 Li at 2.06–2.13 Å
O ×1 at 0.2876 0.7844 0.9391; neighbours 2 V at 1.96 Å, 1 Cr at 1.98 Å, 2 Li at 2.17–2.19 Å
O ×1 at 0.2647 0.6589 0.1899; neighbours 3 V at 2.01–2.04 Å, 3 Li at 2.09–2.13 Å
O ×1 at 0.2787 0.5386 0.4460; neighbours 3 V at 1.84–2.05 Å, 2 Li at 2.18–2.22 Å
O ×1 at 0.2685 0.4117 0.6849; neighbours 1 Cr at 1.99 Å, 2 V at 1.99–2.05 Å, 3 Li at 2.06–2.20 Å
O ×1 at 0.2798 0.2907 0.9369; neighbours 2 V at 1.94–1.99 Å, 1 Cr at 2.00 Å, 2 Li at 2.12–2.16 Å
O ×1 at 0.2883 0.1794 0.1948; neighbours 3 V at 1.90–2.03 Å, 2 Li at 2.13–2.23 Å
O ×1 at 0.2868 0.0488 0.4343; neighbours 2 V at 1.98 Å, 1 Cr at 1.99 Å, 2 Li at 2.09 Å
O ×1 at 0.7143 0.9660 0.5633; neighbours 1 Cr at 1.96 Å, 2 V at 1.97 Å, 2 Li at 2.10–2.12 Å
O ×1 at 0.7136 0.8291 0.7980; neighbours 2 V at 1.94–2.00 Å, 1 Cr at 2.00 Å, 2 Li at 2.06–2.12 Å
O ×1 at 0.7161 0.6997 0.0704; neighbours 3 V at 1.91–2.04 Å, 2 Li at 2.09–2.16 Å
O ×1 at 0.7200 0.5897 0.3060; neighbours 3 V at 1.96–2.00 Å, 2 Li at 2.08–2.18 Å
O ×1 at 0.7206 0.4620 0.5680; neighbours 2 V at 1.94–2.00 Å, 1 Cr at 1.97 Å, 2 Li at 2.04–2.27 Å
O ×1 at 0.7253 0.3356 0.8106; neighbours 1 V at 1.98 Å, 2 Cr at 2.00 Å, 3 Li at 2.11–2.20 Å
O ×1 at 0.7188 0.2240 0.0620; neighbours 2 V at 1.94–2.02 Å, 1 Cr at 1.98 Å, 2 Li at 2.09 Å
O ×1 at 0.7412 0.0907 0.3093; neighbours 3 V at 2.01–2.04 Å, 3 Li at 2.08–2.12 Å
Volume 140.3 Å³ per formula unit, formation energy -36.93 eV per formula unit

### Cs2U3Te2O14
Space group P-1 (No. 2), 21 atoms in the conventional cell
Cell: a = 6.969 Å, b = 7.530 Å, c = 8.384 Å, α = 109.48 °, β = 100.50 °, γ = 99.11 °
Cs ×2 at 0.7037 0.3727 0.8211; neighbours 10 O at 2.98–3.84 Å
U ×2 at 0.6034 0.1760 0.2323; neighbours 7 O at 1.81–2.46 Å
U ×1 at 0.0000 0.0000 0.0000; neighbours 6 O at 1.82–2.33 Å
Te ×2 at 0.1541 0.3226 0.4771; neighbours 3 O at 1.85–1.88 Å
O ×2 at 0.0432 0.1964 0.9207; neighbours 1 U at 1.82 Å, 2 Cs at 3.01–3.23 Å
O ×2 at 0.0326 0.7785 0.7419; neighbours 1 Te at 1.88 Å, 2 U at 2.33–2.46 Å, 1 Cs at 3.84 Å
O ×2 at 0.6315 0.9899 0.3204; neighbours 1 U at 1.81 Å, 1 Cs at 3.02 Å
O ×2 at 0.4015 0.6181 0.8364; neighbours 1 U at 1.83 Å, 2 Cs at 3.01–3.07 Å
O ×2 at 0.8014 0.4192 0.5036; neighbours 1 Te at 1.87 Å, 1 U at 2.39 Å, 1 Cs at 2.98 Å
O ×2 at 0.6805 0.0115 0.9718; neighbours 3 U at 2.21–2.33 Å, 1 Cs at 3.35 Å
O ×2 at 0.3625 0.2557 0.3793; neighbours 1 Te at 1.85 Å, 1 U at 2.30 Å, 2 Cs at 3.75 Å
Volume 396.3 Å³ per formula unit, formation energy -54.62 eV per formula unit

### LaCeCu4Si4
Space group P4/mmm (No. 123), 10 atoms in the conventional cell
Cell: a = 4.107 Å, c = 9.875 Å
La ×1 at 0.0000 0.0000 0.5000; neighbours 10 Si at 3.15–3.75 Å, 8 Cu at 3.22 Å, 4 La at 4.11 Å
Ce ×1 at 0.5000 0.5000 0.0000; neighbours 10 Si at 3.14–3.73 Å, 8 Cu at 3.20 Å, 4 Ce at 4.11 Å
Cu ×4 at 0.5000 0.0000 0.2484; neighbours 4 Si at 2.41 Å, 4 Cu at 2.90 Å, 2 Ce at 3.20 Å, 2 La at 3.22 Å
Si ×2 at 0.0000 0.0000 0.1205; neighbours 1 Si at 2.38 Å, 4 Cu at 2.41 Å, 4 Ce at 3.14 Å, 1 La at 3.75 Å
Si ×2 at 0.5000 0.5000 0.6227; neighbours 4 Cu at 2.42 Å, 1 Si at 2.42 Å, 4 La at 3.15 Å, 1 Ce at 3.73 Å
Volume 166.6 Å³ per formula unit, formation energy -6.21 eV per formula unit